Crystal structures (computed, machine-learned potential, ±1.2 kcal/mol per atom)

InH6Cl3O3
Space group P2_1/c (No. 14), 104 atoms in the conventional cell
Cell: a = 11.936 Å, b = 10.462 Å, c = 14.196 Å, β = 125.55 °
In ×4; neighbours 3 O at 2.18–2.20 Å, 3 Cl at 2.42–2.47 Å
In ×4; neighbours 3 O at 2.20–2.22 Å, 3 Cl at 2.42–2.44 Å
H ×4; neighbours 1 O at 0.98 Å
H ×4; neighbours 1 O at 0.97 Å
H ×4; neighbours 1 O at 0.98 Å
H ×4; neighbours 1 O at 0.98 Å
H ×4; neighbours 1 O at 0.97 Å
H ×4; neighbours 1 O at 0.97 Å
H ×4; neighbours 1 O at 0.97 Å
H ×4; neighbours 1 O at 0.97 Å
H ×4; neighbours 1 O at 0.97 Å
H ×4; neighbours 1 O at 0.97 Å
H ×4; neighbours 1 O at 0.97 Å
H ×4; neighbours 1 O at 0.97 Å
Cl ×4; neighbours 1 In at 2.43 Å
Cl ×4; neighbours 1 In at 2.42 Å
Cl ×4; neighbours 1 In at 2.47 Å
Cl ×4; neighbours 1 In at 2.44 Å
Cl ×4; neighbours 1 In at 2.44 Å
Cl ×4; neighbours 1 In at 2.42 Å
O ×4; neighbours 2 H at 0.97 Å, 1 In at 2.19 Å
O ×4; neighbours 2 H at 0.98 Å, 1 In at 2.18 Å
O ×4; neighbours 2 H at 0.97 Å, 1 In at 2.20 Å
O ×4; neighbours 2 H at 0.97 Å, 1 In at 2.22 Å
O ×4; neighbours 2 H at 0.97 Å, 1 In at 2.20 Å
O ×4; neighbours 2 H at 0.97 Å, 1 In at 2.22 Å
Volume 180.3 Å³ per formula unit, formation energy -363 kcal/mol

K2IrH3NCl5
Space group Pnma (No. 62), 48 atoms in the conventional cell
Cell: a = 13.363 Å, b = 9.877 Å, c = 6.917 Å
K ×8; neighbours 10 Cl at 3.14–3.88 Å
H ×8; neighbours 1 N at 1.02 Å
H ×4; neighbours 1 N at 1.02 Å
Ir ×4; neighbours 1 N at 2.05 Å, 5 Cl at 2.35–2.37 Å
N ×4; neighbours 3 H at 1.02 Å, 1 Ir at 2.05 Å
Cl ×4; neighbours 1 Ir at 2.35 Å, 4 K at 3.26–3.38 Å
Cl ×8; neighbours 1 Ir at 2.35 Å, 4 K at 3.14–3.88 Å
Cl ×4; neighbours 1 Ir at 2.37 Å, 4 K at 3.30–3.39 Å
Cl ×4; neighbours 1 Ir at 2.37 Å, 4 K at 3.26–3.31 Å
Volume 228.2 Å³ per formula unit, formation energy -327 kcal/mol